Crystal structure (computed, ±1.2 kcal/mol per atom)

### Gd3Ni6Si2
Space group Im-3m (No. 229), 44 atoms in the conventional cell
Cell: a = 8.788 Å
Gd ×12 at 0.0000 0.0000 0.7143
Si ×8 at 0.7500 0.7500 0.2500
Ni ×24 at 0.3307 0.3307 0.0000
Volume 169.7 Å³ per formula unit, formation energy -156 kcal/mol
Same arrangement of atoms: Y3Ni6Si2, Gd3Ni6Al2, Eu3Ni6Si2, Tm3Ni6Al2